Crystal structures (computed, machine-learned potential, ±5 kJ/mol per atom)

### Li3CrNb2O6
Space group C2/m (No. 12), 24 atoms in the conventional cell
Cell: a = 13.445 Å, b = 2.876 Å, c = 6.038 Å, β = 106.29 °
Li ×2 at 0.0000 0.5000 0.5000; neighbours 6 O at 2.01–2.19 Å
Li ×4 at 0.8485 0.0000 0.1646; neighbours 5 O at 2.04–2.09 Å
Nb ×4 at 0.3230 0.5000 0.6454; neighbours 6 O at 2.12–2.19 Å, 4 Nb at 2.66–2.88 Å
Cr ×2 at 0.0000 0.5000 0.0000; neighbours 6 O at 1.99 Å
O ×4 at 0.8447 0.5000 0.9129; neighbours 1 Cr at 2.00 Å, 2 Li at 2.08 Å, 2 Nb at 2.12 Å
O ×4 at 0.1557 0.5000 0.5994; neighbours 3 Li at 2.01–2.04 Å, 3 Nb at 2.14–2.19 Å
O ×4 at 0.0100 0.0000 0.2333; neighbours 2 Cr at 1.99 Å, 3 Li at 2.09–2.19 Å, 1 Nb at 2.16 Å
Volume 112.1 Å³ per formula unit, formation energy -2833 kJ/mol

---

### Mg6CeBi
Space group Amm2 (No. 38), 16 atoms in the conventional cell
Cell: a = 5.274 Å, b = 6.395 Å, c = 12.010 Å
Ce ×2 at 0.0000 0.0000 0.1756; neighbours 2 Bi at 3.20 Å, 10 Mg at 3.30–3.44 Å
Mg ×4 at 0.0000 0.2488 0.4224; neighbours 8 Mg at 3.17–3.28 Å, 2 Bi at 3.36–3.44 Å, 2 Ce at 3.36–3.44 Å
Mg ×4 at 0.5000 0.7554 0.0695; neighbours 6 Mg at 3.13–3.27 Å, 2 Ce at 3.32 Å, 2 Bi at 3.32 Å
Mg ×2 at 0.5000 0.0000 0.3413; neighbours 8 Mg at 3.19–3.23 Å, 2 Ce at 3.30 Å
Mg ×2 at 0.5000 0.5000 0.3303; neighbours 8 Mg at 3.20–3.28 Å, 2 Bi at 3.27 Å
Bi ×2 at 0.0000 0.5000 0.1689; neighbours 2 Ce at 3.20 Å, 10 Mg at 3.27–3.44 Å
Volume 202.5 Å³ per formula unit, formation energy -101 kJ/mol

---

### TiSO6
Space group P2_12_12_1 (No. 19), 32 atoms in the conventional cell
Cell: a = 5.024 Å, b = 9.003 Å, c = 9.395 Å
Ti ×4 at 0.2786 0.2858 0.6314; neighbours 6 O at 1.70–2.27 Å
S ×4 at 0.2475 0.0595 0.1785; neighbours 4 O at 1.43–1.51 Å
O ×4 at 0.0486 0.2615 0.4682; neighbours 2 Ti at 1.70–1.93 Å
O ×4 at 0.2829 0.0753 0.0287; neighbours 1 S at 1.43 Å
O ×4 at 0.2173 0.1003 0.7234; neighbours 1 S at 1.51 Å, 1 Ti at 1.91 Å
O ×4 at 0.4678 0.4002 0.7805; neighbours 1 S at 1.50 Å, 1 Ti at 1.98 Å
O ×4 at 0.4315 0.1456 0.2653; neighbours 1 S at 1.46 Å, 1 Ti at 2.09 Å
O ×4 at 0.2512 0.4722 0.0658; neighbours 1 Ti at 2.27 Å
Volume 106.2 Å³ per formula unit, formation energy -1239 kJ/mol

---

### IrN7ClO6
Space group Cm (No. 8), 30 atoms in the conventional cell
Cell: a = 8.236 Å, b = 11.647 Å, c = 6.237 Å, β = 116.87 °
Ir ×2 at 0.7269 0.5000 0.3063; neighbours 4 N at 1.73–1.97 Å
N ×4 at 0.1894 0.2839 0.8715; neighbours 3 O at 1.22–1.25 Å
N ×4 at 0.7353 0.3765 0.4742; neighbours 1 Ir at 1.76 Å
N ×2 at 0.9560 0.5000 0.2795; neighbours 1 Cl at 1.65 Å, 1 Ir at 1.97 Å
N ×2 at 0.3622 0.5000 0.4612
N ×2 at 0.5336 0.5000 0.0330; neighbours 1 Ir at 1.73 Å
Cl ×2 at 0.9437 0.5000 0.0081; neighbours 1 N at 1.65 Å
O ×4 at 0.8208 0.2379 0.0618; neighbours 1 N at 1.22 Å
O ×4 at 0.0533 0.2208 0.7796; neighbours 1 N at 1.24 Å
O ×4 at 0.1821 0.3719 0.7532; neighbours 1 N at 1.25 Å
Volume 266.8 Å³ per formula unit, formation energy 1790 kJ/mol

---

### W2N2Te2O
Space group C2/m (No. 12), 14 atoms in the conventional cell
Cell: a = 13.244 Å, b = 3.144 Å, c = 7.813 Å, β = 122.92 °
Te ×4 at 0.2412 0.0000 0.2137; neighbours 3 W at 2.85–2.92 Å, 2 Te at 3.14 Å
W ×4 at 0.0726 0.0000 0.7844; neighbours 2 N at 1.87 Å, 1 O at 1.88 Å, 3 Te at 2.85–2.92 Å
N ×4 at 0.0060 0.5000 0.8117; neighbours 2 W at 1.87 Å
O ×2 at 0.0000 0.0000 0.5000; neighbours 2 W at 1.88 Å
Volume 136.5 Å³ per formula unit, formation energy -171 kJ/mol

---

### BiTa2O6F
Space group C2 (No. 5), 40 atoms in the conventional cell
Cell: a = 12.784 Å, b = 7.568 Å, c = 7.422 Å, β = 125.40 °
Ta ×4 at 0.7582 0.7219 0.5110; neighbours 6 O at 1.82–2.15 Å
Ta ×2 at 0.5000 0.4841 0.0000; neighbours 6 O at 1.89–2.05 Å
Ta ×2 at 0.0000 0.0110 0.5000; neighbours 6 O at 1.89–2.07 Å
Bi ×4 at 0.7576 0.2664 0.9532; neighbours 2 F at 2.16–2.34 Å, 4 O at 2.18–2.75 Å
O ×4 at 0.6927 0.9912 0.4409; neighbours 2 Ta at 1.82–2.15 Å
O ×4 at 0.5690 0.4981 0.8189; neighbours 2 Ta at 1.99 Å, 2 Bi at 2.66–2.75 Å
O ×4 at 0.3784 0.3126 0.8054; neighbours 2 Ta at 1.89–1.93 Å
O ×4 at 0.8771 0.1811 0.4497; neighbours 2 Ta at 1.89–1.94 Å
O ×4 at 0.8663 0.1789 0.8256; neighbours 2 Ta at 2.05–2.07 Å, 1 Bi at 2.19 Å
O ×4 at 0.3647 0.3146 0.4015; neighbours 2 Ta at 2.07 Å, 1 Bi at 2.18 Å
F ×4 at 0.8590 0.5375 0.1028; neighbours 2 Bi at 2.16–2.34 Å
Volume 146.3 Å³ per formula unit, formation energy -2553 kJ/mol